Mixtures of solids and their lowest-energy products at 0 K (calculated, machine-learned potential)

NH3 + GdN: no products of lower energy found

SiF4 + Au: no products of lower energy found

4 RbF + 2 UF6 → F2 + 2 Rb2UF7
Formation energies (eV): RbF -5.78; UF6 -23.16; F2 0.00; Rb2UF7 -35.11.
ΔE = 1×(0.00) + 2×(-35.11) − 4×(-5.78) − 2×(-23.16) = -0.78 ± 0.4 eV

HgCl2 + CCl4: no products of lower energy found

VF5 + 2 Hg → Hg2F2 + VF3
Formation energies (eV): VF5 -15.6335; Hg 0.0000; Hg2F2 -5.0589; VF3 -12.6686.
ΔE = 1×(-5.0589) + 1×(-12.6686) − 1×(-15.6335) − 2×(0.0000) ≈ -2.09 ± 0.16 eV

CaI2 + Ti: no products of lower energy found

DyN + NH3: no products of lower energy found

BaTe + Bi: no products of lower energy found

4 AsBr3 + 3 Sn ⟶ 4 As + 3 SnBr4   -88 ± 9 kcal/mol
YCl3 + EuCl3: no products of lower energy found
Na2Se + PtSe2: no products of lower energy found
5 WO2 + 8 Na ⟶ 3 W + 2 Na4WO5   -295 ± 10 kcal/mol
LiF + SbF5 ⟶ LiSbF6   -29 ± 1.3 kcal/mol
Tb2O3 + Cr2O3 ⟶ 2 TbCrO3   -19 ± 4 kcal/mol
3 CuSe + Hg ⟶ Cu3Se2 + HgSe   -11 ± 6 kcal/mol
3 ZnF2 + 2 Sc ⟶ 3 Zn + 2 ScF3   -236 ± 5 kcal/mol